## Relaxed crystal structure (computed, from a machine-learned potential, ±3 kJ/mol per atom)

### BaZnV2O7
Space group P2_1/c (No. 14), 44 atoms in the conventional cell
Cell: a = 5.545 Å, b = 15.095 Å, c = 8.703 Å, β = 122.48 °
Ba ×4 at 0.5704 0.2859 0.3527
V ×4 at 0.9174 0.0621 0.7092
V ×4 at 0.0831 0.3654 0.8333
Zn ×4 at 0.4269 0.0496 0.1319
O ×4 at 0.7163 0.3548 0.7086
O ×4 at 0.1993 0.1385 0.1897
O ×4 at 0.7476 0.0530 0.8222
O ×4 at 0.2831 0.4466 0.3656
O ×4 at 0.1908 0.4710 0.9471
O ×4 at 0.2317 0.2809 0.9763
O ×4 at 0.8474 0.1609 0.6139
Volume 153.6 Å³ per formula unit, formation energy -2740 kJ/mol

## Relaxed crystal structures (±0.03 eV per atom)

### BaWO4
Space group P2_1/m (No. 11), 12 atoms in the conventional cell
Cell: a = 4.168 Å, b = 5.748 Å, c = 7.402 Å, β = 105.60 °
Ba ×2 at 0.1679 0.7500 0.7898; neighbours 13 O at 2.63–3.35 Å
W ×2 at 0.3382 0.7500 0.3092; neighbours 6 O at 1.80–2.38 Å
O ×2 at 0.5000 0.5000 0.5000; neighbours 2 W at 2.00 Å, 4 Ba at 3.19–3.35 Å
O ×4 at 0.6906 0.0245 0.8637; neighbours 1 W at 1.80 Å, 3 Ba at 2.63–2.79 Å
O ×2 at 0.0828 0.2500 0.6692; neighbours 2 W at 1.80–2.38 Å, 3 Ba at 3.00–3.28 Å
Volume 85.4 Å³ per formula unit, formation energy -16.56 eV per formula unit

### Ba3WO6
Space group P-1 (No. 2), 20 atoms in the conventional cell
Cell: a = 6.023 Å, b = 6.503 Å, c = 8.735 Å, α = 93.98 °, β = 90.12 °, γ = 90.43 °
Ba ×2 at 0.2516 0.3233 0.4635; neighbours 9 O at 2.59–3.47 Å
Ba ×2 at 0.7455 0.7238 0.0005; neighbours 11 O at 2.66–3.58 Å
Ba ×2 at 0.7463 0.2044 0.7400; neighbours 6 O at 2.57–2.62 Å
W ×2 at 0.2461 0.7216 0.7661; neighbours 6 O at 1.87–1.99 Å
O ×2 at 0.3025 0.7338 0.5475; neighbours 1 W at 1.95 Å, 4 Ba at 2.59–3.36 Å
O ×2 at 0.0161 0.1185 0.2399; neighbours 1 W at 1.90 Å, 4 Ba at 2.57–3.58 Å
O ×2 at 0.4361 0.9459 0.8167; neighbours 1 W at 1.87 Å, 4 Ba at 2.62–3.47 Å
O ×2 at 0.5047 0.4717 0.2297; neighbours 1 W at 1.97 Å, 5 Ba at 2.60–3.25 Å
O ×2 at 0.8069 0.3230 0.0237; neighbours 1 W at 1.91 Å, 4 Ba at 2.57–3.34 Å
O ×2 at 0.9444 0.5238 0.2917; neighbours 1 W at 1.99 Å, 5 Ba at 2.59–3.48 Å
Volume 170.7 Å³ per formula unit, formation energy -29.20 eV per formula unit

### BaW4O7
Space group P2_1 (No. 4), 24 atoms in the conventional cell
Cell: a = 6.356 Å, b = 10.205 Å, c = 6.406 Å, β = 113.67 °
Ba ×2 at 0.5886 0.5348 0.7476; neighbours 8 O at 2.47–3.20 Å
W ×2 at 0.8230 0.8723 0.7445; neighbours 4 O at 1.95–2.25 Å, 3 W at 2.61–2.78 Å
W ×2 at 0.5882 0.3589 0.2571; neighbours 5 O at 1.93–2.24 Å, 2 W at 2.61–2.63 Å
W ×2 at 0.2335 0.3100 0.8724; neighbours 3 O at 1.86–1.94 Å, 3 W at 2.63–2.75 Å
W ×2 at 0.9676 0.5860 0.3627; neighbours 4 O at 1.79–2.51 Å, 2 W at 2.75–2.78 Å
O ×2 at 0.1642 0.9360 0.8611; neighbours 3 W at 2.03–2.15 Å, 1 Ba at 2.57 Å
O ×2 at 0.7616 0.5076 0.4666; neighbours 2 W at 1.87–2.03 Å, 1 Ba at 2.47 Å
O ×2 at 0.2018 0.4047 0.6125; neighbours 3 W at 1.86–2.51 Å, 1 Ba at 2.62 Å
O ×2 at 0.8426 0.2032 0.4442; neighbours 2 W at 1.79–2.24 Å, 1 Ba at 3.04 Å
O ×2 at 0.4829 0.7190 0.9675; neighbours 2 W at 1.92–1.95 Å, 1 Ba at 2.59 Å
O ×2 at 0.0434 0.2388 0.0173; neighbours 2 W at 1.94–1.97 Å, 1 Ba at 3.04 Å
O ×2 at 0.4522 0.2747 0.4430; neighbours 2 W at 1.93–1.95 Å, 2 Ba at 2.70–3.20 Å
Volume 190.3 Å³ per formula unit, formation energy -18.85 eV per formula unit

### BaW6O18
Space group P-1 (No. 2), 50 atoms in the conventional cell
Cell: a = 7.578 Å, b = 8.808 Å, c = 10.688 Å, α = 90.34 °, β = 110.76 °, γ = 90.06 °
Ba ×2 at 0.1286 0.0852 0.2550; neighbours 15 O at 2.79–3.36 Å
W ×2 at 0.0412 0.2045 0.5706; neighbours 6 O at 1.87–1.96 Å
W ×2 at 0.2122 0.2176 0.9363; neighbours 6 O at 1.79–2.03 Å
W ×2 at 0.5327 0.2093 0.5546; neighbours 6 O at 1.83–2.03 Å
W ×2 at 0.7049 0.1929 0.9336; neighbours 6 O at 1.83–1.99 Å
W ×2 at 0.3686 0.4432 0.2438; neighbours 6 O at 1.81–2.02 Å
W ×2 at 0.8709 0.4225 0.2537; neighbours 6 O at 1.85–2.00 Å
O ×2 at 0.1358 0.1398 0.7510; neighbours 2 W at 1.89–1.97 Å, 1 Ba at 2.80 Å
O ×2 at 0.6149 0.1465 0.7497; neighbours 2 W at 1.88–2.03 Å, 1 Ba at 2.83 Å
O ×2 at 0.7902 0.1963 0.5775; neighbours 2 W at 1.88–1.93 Å, 1 Ba at 3.00 Å
O ×2 at 0.2764 0.2035 0.5487; neighbours 2 W at 1.88–1.92 Å, 1 Ba at 3.11 Å
O ×2 at 0.4657 0.2224 0.9379; neighbours 2 W at 1.85–1.92 Å
O ×2 at 0.9650 0.1745 0.9317; neighbours 2 W at 1.89–1.99 Å, 2 Ba at 2.94–3.33 Å
O ×2 at 0.2930 0.2735 0.1175; neighbours 2 W at 1.87–1.95 Å, 1 Ba at 2.79 Å
O ×2 at 0.8172 0.2771 0.1138; neighbours 2 W at 1.89–1.95 Å, 1 Ba at 2.87 Å
O ×2 at 0.9282 0.2765 0.3857; neighbours 2 W at 1.85–1.96 Å, 1 Ba at 2.93 Å
O ×2 at 0.4553 0.2766 0.3816; neighbours 2 W at 1.83–2.02 Å, 1 Ba at 2.90 Å
O ×2 at 0.1683 0.4096 0.8785; neighbours 2 W at 1.79–2.00 Å
O ×2 at 0.1299 0.4185 0.2629; neighbours 2 W at 1.90–1.93 Å, 1 Ba at 2.94 Å
O ×2 at 0.6155 0.4368 0.2351; neighbours 2 W at 1.88–1.91 Å
O ×2 at 0.0703 0.4078 0.6254; neighbours 2 W at 1.87–1.92 Å
O ×2 at 0.5575 0.4104 0.6196; neighbours 2 W at 1.87 Å
O ×2 at 0.7100 0.4088 0.8802; neighbours 2 W at 1.81–1.99 Å
O ×1 at 0.0000 0.0000 0.5000; neighbours 2 W at 1.93 Å, 2 Ba at 3.19 Å
O ×2 at 0.7309 0.9992 0.9990; neighbours 2 W at 1.83–2.03 Å, 2 Ba at 3.33–3.36 Å
O ×1 at 0.5000 0.0000 0.5000; neighbours 2 W at 1.92 Å, 2 Ba at 3.18 Å
Volume 333.5 Å³ per formula unit, formation energy -58.52 eV per formula unit

### Ba11W4O23
Space group P1 (No. 1), 76 atoms in the conventional cell
Cell: a = 11.912 Å, b = 12.186 Å, c = 12.242 Å, α = 60.94 °, β = 61.49 °, γ = 60.91 °
Ba: neighbours 6 to 12 O at 2.48–3.63 Å
W: neighbours 4 to 7 O at 1.82–2.84 Å
O: neighbours 1 W at 1.82–2.84 Å, 3 to 5 Ba at 2.48–3.63 Å, 0 to 1 O at 1.49 Å
Volume 644.0 Å³ per formula unit, formation energy -109.49 eV per formula unit

### BaW4O8
Space group P-1 (No. 2), 13 atoms in the conventional cell
Cell: a = 5.198 Å, b = 5.742 Å, c = 6.615 Å, α = 88.06 °, β = 87.58 °, γ = 72.32 °
Ba ×1 at 0.0000 0.0000 0.0000; neighbours 12 O at 2.56–3.63 Å
W ×2 at 0.3300 0.3117 0.2729; neighbours 4 O at 1.79–2.08 Å, 1 W at 2.55 Å
W ×2 at 0.6117 0.6028 0.3017; neighbours 4 O at 1.89–2.18 Å, 1 W at 2.55 Å
O ×2 at 0.9453 0.3544 0.3253; neighbours 2 W at 1.89–1.96 Å, 1 Ba at 2.96 Å
O ×2 at 0.2344 0.6910 0.2738; neighbours 2 W at 1.89–2.08 Å, 1 Ba at 2.56 Å
O ×2 at 0.5330 0.9975 0.2887; neighbours 2 W at 1.79–2.18 Å, 2 Ba at 3.03–3.43 Å
O ×2 at 0.2843 0.3338 0.9846; neighbours 2 W at 1.93–2.00 Å, 2 Ba at 2.75–3.63 Å
Volume 187.9 Å³ per formula unit, formation energy -22.72 eV per formula unit

### BaW6O18
Space group P31m (No. 157), 25 atoms in the conventional cell
Cell: a = 7.385 Å, c = 7.546 Å
Ba ×1 at 0.0000 0.0000 0.5900; neighbours 6 O at 2.91 Å
W ×3 at 0.0000 0.4824 0.7507; neighbours 6 O at 1.85–2.00 Å
W ×3 at 0.0000 0.5259 0.2495; neighbours 6 O at 1.82–2.02 Å
O ×3 at 0.0000 0.5030 0.9979; neighbours 2 W at 1.87–1.91 Å
O ×3 at 0.0000 0.5032 0.5003; neighbours 2 W at 1.90 Å
O ×6 at 0.2162 0.7941 0.2514; neighbours 2 W at 1.82–2.02 Å
O ×6 at 0.2054 0.7893 0.7457; neighbours 2 W at 1.85–2.00 Å, 1 Ba at 2.91 Å
Volume 356.4 Å³ per formula unit, formation energy -57.93 eV per formula unit

### Ba3W2O9
Space group R-3c (No. 167), 84 atoms in the conventional cell
Cell: a = 10.080 Å, c = 13.853 Å
Ba ×18 at 0.6709 0.6709 0.2500; neighbours 12 O at 2.80–2.99 Å
W ×12 at 0.3333 0.6667 0.8110; neighbours 6 O at 1.81–2.08 Å
O ×36 at 0.8384 0.8374 0.0886; neighbours 1 W at 1.81 Å, 4 Ba at 2.80–2.96 Å
O ×18 at 0.4797 0.8130 0.9167; neighbours 2 W at 2.08 Å, 4 Ba at 2.88–2.99 Å
Volume 203.2 Å³ per formula unit, formation energy -40.91 eV per formula unit